# Crystal structures (calculated, from a machine-learned potential, ±0.05 eV per atom)

Nd3SnN
Space group Pm-3m (No. 221), 5 atoms in the conventional cell
Cell: a = 4.923 Å
Nd ×3; neighbours 2 N at 2.46 Å, 4 Sn at 3.48 Å, 8 Nd at 3.48 Å
Sn ×1; neighbours 12 Nd at 3.48 Å
N ×1; neighbours 6 Nd at 2.46 Å
Volume 119.3 Å³ per formula unit, formation energy -5.66 eV per formula unit
Same arrangement of atoms: Nd3PbC, Co3InN, Tm3SnC, Cr3SnN

---

ZnMoTeO6
Space group P2_12_12 (No. 18), 18 atoms in the conventional cell
Cell: a = 5.025 Å, b = 5.241 Å, c = 8.848 Å
Zn ×2; neighbours 6 O at 2.03–2.21 Å
Te ×2; neighbours 4 O at 1.89–2.08 Å
Mo ×2; neighbours 4 O at 1.71–1.86 Å
O ×4; neighbours 1 Te at 1.89 Å, 2 Zn at 2.03–2.17 Å
O ×4; neighbours 1 Mo at 1.86 Å, 1 Te at 2.08 Å, 1 Zn at 2.21 Å
O ×4; neighbours 1 Mo at 1.71 Å
Volume 116.5 Å³ per formula unit, formation energy -15.20 eV per formula unit

---

Tm23Se32
Space group P1 (No. 1), 55 atoms in the conventional cell
Cell: a = 8.009 Å, b = 8.023 Å, c = 22.693 Å, α = 90.00 °, β = 89.60 °, γ = 89.89 °
Tm ×1; neighbours 6 Se at 2.75–2.94 Å
Tm ×1; neighbours 6 Se at 2.73–2.85 Å
Tm ×1; neighbours 6 Se at 2.76–2.86 Å
Tm ×1; neighbours 6 Se at 2.72–2.87 Å
Tm ×1; neighbours 6 Se at 2.77–2.88 Å
Tm ×1; neighbours 6 Se at 2.68–2.87 Å
Tm ×1; neighbours 6 Se at 2.74–2.89 Å
Tm ×1; neighbours 6 Se at 2.75–2.91 Å
Tm ×1; neighbours 6 Se at 2.78–2.84 Å
Tm ×1; neighbours 6 Se at 2.77–2.90 Å
Tm ×1; neighbours 6 Se at 2.73–2.92 Å
Tm ×1; neighbours 6 Se at 2.73–3.01 Å
Tm ×1; neighbours 6 Se at 2.76–2.82 Å
Tm ×1; neighbours 6 Se at 2.77–2.96 Å
Tm ×1; neighbours 6 Se at 2.72–2.87 Å
Tm ×1; neighbours 6 Se at 2.80–2.86 Å
Tm ×1; neighbours 6 Se at 2.76–2.88 Å
Tm ×1; neighbours 6 Se at 2.72–2.87 Å
Tm ×1; neighbours 6 Se at 2.72–2.90 Å
Tm ×1; neighbours 6 Se at 2.79–2.89 Å
Tm ×1; neighbours 6 Se at 2.76–2.90 Å
Tm ×1; neighbours 6 Se at 2.80–2.83 Å
Tm ×1; neighbours 6 Se at 2.77–2.89 Å
Se ×1; neighbours 3 Tm at 2.72–2.76 Å
Se ×1; neighbours 4 Tm at 2.76–2.82 Å
Se ×1; neighbours 4 Tm at 2.76–2.80 Å
Se ×1; neighbours 4 Tm at 2.79–2.84 Å
Se ×1; neighbours 4 Tm at 2.78–2.84 Å
Se ×1; neighbours 4 Tm at 2.78–2.83 Å
Se ×1; neighbours 5 Tm at 2.81–2.89 Å
Se ×1; neighbours 4 Tm at 2.78–2.87 Å
Se ×1; neighbours 3 Tm at 2.68–2.75 Å
Se ×1; neighbours 5 Tm at 2.82–2.87 Å
Se ×1; neighbours 5 Tm at 2.85–2.90 Å
Se ×1; neighbours 4 Tm at 2.76–2.85 Å
Se ×1; neighbours 4 Tm at 2.75–2.82 Å
Se ×1; neighbours 4 Tm at 2.80–2.84 Å
Se ×1; neighbours 4 Tm at 2.73–2.87 Å
Se ×1; neighbours 5 Tm at 2.80–2.96 Å
Se ×1; neighbours 6 Tm at 2.85–3.01 Å
Se ×1; neighbours 5 Tm at 2.83–2.85 Å
Se ×1; neighbours 4 Tm at 2.76–2.87 Å
Se ×1; neighbours 4 Tm at 2.78–2.83 Å
Se ×1; neighbours 4 Tm at 2.76–2.84 Å
Se ×1; neighbours 5 Tm at 2.85–2.91 Å
Se ×1; neighbours 4 Tm at 2.72–2.94 Å
Se ×1; neighbours 5 Tm at 2.84–2.91 Å
Se ×1; neighbours 5 Tm at 2.82–2.85 Å
Se ×1; neighbours 4 Tm at 2.77–2.82 Å
Se ×1; neighbours 5 Tm at 2.82–2.85 Å
Se ×1; neighbours 4 Tm at 2.79–2.85 Å
Se ×1; neighbours 5 Tm at 2.84–2.85 Å
Se ×1; neighbours 4 Tm at 2.80–2.82 Å
Se ×1; neighbours 5 Tm at 2.80–2.87 Å
Se ×1; neighbours 3 Tm at 2.72–2.74 Å
Volume 1458.1 Å³ per formula unit, formation energy -115.93 eV per formula unit

---

Ni9O10
Space group P-1 (No. 2), 19 atoms in the conventional cell
Cell: a = 5.046 Å, b = 5.814 Å, c = 6.600 Å, α = 102.81 °, β = 98.27 °, γ = 106.88 °
Ni ×2; neighbours 6 O at 2.04–2.14 Å
Ni ×2; neighbours 6 O at 2.03–2.09 Å
Ni ×2; neighbours 6 O at 2.04–2.09 Å
Ni ×2; neighbours 6 O at 1.86–2.14 Å
Ni ×1; neighbours 6 O at 2.06–2.11 Å
O ×2; neighbours 6 Ni at 2.04–2.14 Å
O ×2; neighbours 6 Ni at 1.95–2.14 Å
O ×2; neighbours 5 Ni at 1.92–2.10 Å
O ×2; neighbours 5 Ni at 1.88–2.11 Å
O ×2; neighbours 5 Ni at 1.86–2.07 Å
Volume 176.1 Å³ per formula unit, formation energy -21.93 eV per formula unit

# Crystal structures (±0.05 eV/atom)

LaSn2
Space group Cmmm (No. 65), 12 atoms in the conventional cell
Cell: a = 4.498 Å, b = 16.205 Å, c = 4.645 Å
La ×4 at 0.5000 0.8550 0.0000
Sn ×2 at 0.0000 0.0000 0.0000
Sn ×2 at 0.5000 0.0000 0.5000
Sn ×4 at 0.5000 0.6869 0.5000
Volume 84.6 Å³ per formula unit, formation energy -0.774 eV/atom

Li4Fe3TeO8
Space group P1 (No. 1), 16 atoms in the conventional cell
Cell: a = 4.819 Å, b = 5.990 Å, c = 6.435 Å, α = 95.57 °, β = 90.95 °, γ = 90.81 °
Li ×1 at 0.9719 0.1006 0.6030
Li ×1 at 0.5018 0.4157 0.1400
Li ×1 at 0.9871 0.5467 0.8971
Li ×1 at 0.4952 0.9094 0.3638
Fe ×1 at 0.9556 0.0899 0.1479
Fe ×1 at 0.5118 0.4254 0.6277
Fe ×1 at 0.0020 0.5930 0.3816
Te ×1 at 0.4322 0.9038 0.8427
O ×1 at 0.3990 0.0689 0.1096
O ×1 at 0.4077 0.1278 0.6088
O ×1 at 0.9106 0.4058 0.1414
O ×1 at 0.8996 0.4330 0.6125
O ×1 at 0.3955 0.5914 0.4092
O ×1 at 0.4308 0.5708 0.8998
O ×1 at 0.9028 0.8894 0.3588
O ×1 at 0.8228 0.9285 0.8560
Volume 184.9 Å³ per formula unit, formation energy -1.738 eV/atom